NaJP4O12 (P2_1/c), J = Eu, Gd, Tb, Ho and Er (calculated, ±0.03 eV/atom)

| compound | a (Å) | b (Å) | c (Å) | β (°) | volume per formula unit (Å³) | J–O distance (Å) | formation energy from the elements (eV/atom) |
| --- | --- | --- | --- | --- | --- | --- | --- |
| NaEuP4O12 | 7.158 | 12.991 | 12.064 | 125.8 | 227.3 | 2.34 | -2.717 |
| NaGdP4O12 | 7.148 | 12.975 | 12.025 | 125.9 | 225.9 | 2.33 | -2.769 |
| NaTbP4O12 | 7.138 | 12.954 | 11.992 | 125.9 | 224.4 | 2.31 | -2.772 |
| NaHoP4O12 | 7.123 | 12.927 | 11.928 | 126.0 | 222.1 | 2.29 | -2.777 |
| NaErP4O12 | 7.118 | 12.916 | 11.900 | 126.1 | 221.1 | 2.28 | -2.778 |


NaGS2 (R-3m), G = La, Ce, Nd, Sm, Eu, Gd, Tb, Dy, Ho, Er, Tm and Yb (±0.7 kcal/mol per atom)

compound,a (Å),c (Å),G–S distance (Å),energy of formation (kcal/mol)
NaLaS2,4.193,19.745,2.89,-194
NaCeS2,4.140,19.707,2.85,-194
NaNdS2,4.081,19.717,2.81,-193
NaSmS2,4.040,19.697,2.79,-193
NaEuS2,4.022,19.743,2.78,-172
NaGdS2,3.992,19.754,2.76,-194
NaTbS2,3.970,19.733,2.75,-196
NaDyS2,3.965,19.673,2.74,-197
NaHoS2,3.948,19.683,2.73,-197
NaErS2,3.932,19.682,2.72,-198
NaTmS2,3.915,19.686,2.70,-197
NaYbS2,3.894,19.712,2.69,-181